# Crystal structures (calculated, from a machine-learned potential, ±0.7 kcal/mol per atom)

### NaCdO2
Space group R-3m (No. 166), 12 atoms in the conventional cell
Cell: a = 3.288 Å, c = 16.409 Å
Na ×3 at 0.3333 0.6667 0.6667
Cd ×3 at 0.6667 0.3333 0.8333
O ×6 at 0.3333 0.6667 0.9086
Volume 51.2 Å³ per formula unit, formation energy -99 kcal/mol

### Na2CdO3
Space group C2/m (No. 12), 24 atoms in the conventional cell
Cell: a = 5.734 Å, b = 9.883 Å, c = 5.712 Å, β = 109.77 °
Na ×2 at 0.5000 0.0000 0.0000
Na ×4 at 0.5000 0.3386 0.0000
Na ×2 at 0.0000 0.0000 0.5000
Cd ×4 at 0.5000 0.1656 0.5000
O ×8 at 0.2551 0.8213 0.7275
O ×4 at 0.2772 0.0000 0.2675
Volume 76.1 Å³ per formula unit, formation energy -139 kcal/mol

### Na14Cd2O9
Space group P-3 (No. 147), 25 atoms in the conventional cell
Cell: a = 6.718 Å, c = 9.361 Å
Na ×6 at 0.3171 0.3583 0.9083
Na ×6 at 0.6877 0.0616 0.4096
Na ×2 at 0.0000 0.0000 0.2536
Cd ×2 at 0.6667 0.3333 0.7402
O ×6 at 0.3058 0.9605 0.3399
O ×1 at 0.0000 0.0000 0.0000
O ×2 at 0.6667 0.3333 0.9745
Volume 365.9 Å³ per formula unit, formation energy -828 kcal/mol

### NaCdPO4
Space group Pnma (No. 62), 28 atoms in the conventional cell
Cell: a = 10.813 Å, b = 6.461 Å, c = 5.021 Å
Na ×4 at 0.0000 0.0000 0.0000
Cd ×4 at 0.7849 0.2500 0.5156
P ×4 at 0.6027 0.2500 0.0690
O ×8 at 0.6701 0.0608 0.1934
O ×4 at 0.9695 0.2500 0.3243
O ×4 at 0.8938 0.7500 0.2652
Volume 87.7 Å³ per formula unit, formation energy -375 kcal/mol